## Mg14CdSb polymorphs (calculated, ±10 kJ/mol)

1) P-6m2, 358.1 Å³ per formula unit, relative energy 0.0 kJ/mol; a = 6.327 Å, c = 10.328 Å
   Mg: 10 to 12 Mg at 3.14–3.19 Å, 0 to 2 Cd at 3.14–3.16 Å, 0 to 2 Sb at 3.16–3.19 Å
   Cd: 12 Mg at 3.14–3.16 Å
   Sb: 12 Mg at 3.16–3.19 Å

2) Amm2, 360.8 Å³ per formula unit, relative energy 18.7 kJ/mol; a = 10.245 Å, b = 6.478 Å, c = 10.873 Å
   Mg: 8 to 12 Mg at 3.13–3.28 Å, 0 to 2 Cd at 3.12–3.21 Å, 0 to 2 Sb at 3.13–3.20 Å
   Cd: 10 Mg at 3.12–3.21 Å, 2 Sb at 3.24 Å
   Sb: 10 Mg at 3.13–3.20 Å, 2 Cd at 3.24 Å

---

## Mg14CdSiO16 polymorphs (±20 kJ/mol)

1) Cm, 309.9 Å³ per formula unit, relative energy 0.0 kJ/mol
   Mg: 6 O at 1.98–2.26 Å
   Cd: 6 O at 2.16–2.25 Å
   Si: 3 O at 1.65–1.89 Å
   O: 0 to 1 Si at 1.65–1.89 Å, 4 to 6 Mg at 1.98–2.26 Å, 0 to 2 Cd at 2.16–2.25 Å

2) P1, 309.0 Å³ per formula unit, relative energy 7.0 kJ/mol
   Mg: 6 O at 1.97–2.24 Å
   Cd: 6 O at 2.16–2.27 Å
   Si: 3 O at 1.65–1.95 Å
   O: 4 to 6 Mg at 1.97–2.24 Å, 0 to 2 Cd at 2.16–2.27 Å, 0 to 1 Si at 1.65–1.95 Å